## Crystal structure (calculated, ±0.03 eV per atom)

### Na2LaAlSiS2O12
Space group P1 (No. 1), 114 atoms in the conventional cell
Cell: a = 8.582 Å, b = 8.655 Å, c = 22.461 Å, α = 87.77 °, β = 86.89 °, γ = 61.43 °
Na: neighbours 5 to 9 O at 2.16–3.03 Å
La: neighbours 8 to 9 O at 2.25–3.30 Å
Al: neighbours 4 to 6 O at 1.73–2.13 Å
Si: neighbours 4 O at 1.60–1.66 Å
S: neighbours 4 O at 1.44–1.51 Å
O: neighbours 0 to 1 S at 1.44–1.51 Å, 0 to 1 Al at 1.73–2.13 Å, 0 to 3 Na at 2.16–3.03 Å, 0 to 2 La at 2.25–3.30 Å, 0 to 1 Si at 1.60–1.66 Å
Volume 243.8 Å³ per formula unit, formation energy -47.89 eV per formula unit